Lowest-energy products of mixtures of solids, 0 K (computed, from a machine-learned potential)

BeS + Hg: no products of lower energy found

21 BeF2 + 14 Sm -> Be13Sm + 5 SmF2 + 8 BeSmF4
Formation energies (kcal/mol): BeF2 −247.4; Sm 0.0; Be13Sm −59.6; SmF2 −282.2; BeSmF4 −535.7.
ΔE = 1×(−59.6) + 5×(−282.2) + 8×(−535.7) − 21×(−247.4) − 14×(0.0) ≈ −561 ± 18 kcal/mol

Sb2S3 + RuS2: no products of lower energy found

PbSe + 2 Li -> Pb + Li2Se
Formation energies (kcal/mol): PbSe −23.4; Li 0.0; Pb 0.0; Li2Se −100.5.
ΔE = 1×(0.0) + 1×(−100.5) − 1×(−23.4) − 2×(0.0) ≈ −77 ± 4 kcal/mol

---

Reaction energies between solids at 0 K

3 BeS + Nd2Te3 = 3 BeTe + Nd2S3   113 ± 30 kJ/mol
LaF3 + NdBr3 = LaBr3 + NdF3   -18 ± 6 kJ/mol
3 ZnF2 + Al2Te3 = 3 ZnTe + 2 AlF3   -791 ± 40 kJ/mol
2 Na3N + 3 SrO = 3 Na2O + Sr3N2   94 ± 50 kJ/mol
Nd2Se3 + Gd2Te3 = Nd2Te3 + Gd2Se3   -21 ± 30 kJ/mol
3 ZnS + Gd2Te3 = 3 ZnTe + Gd2S3   -110 ± 30 kJ/mol
3 BaBr2 + 2 GaCl3 = 3 BaCl2 + 2 GaBr3   -55 ± 12 kJ/mol
Mg3N2 + 2 AlI3 = 3 MgI2 + 2 AlN   -688 ± 40 kJ/mol

---

BeS + ZnCl2 -> BeCl2 + ZnS   -6 ± 3 kcal/mol
3 BeBr2 + 2 YN -> Be3N2 + 2 YBr3   -111 ± 10 kcal/mol
3 MgSe + Al2S3 -> 3 MgS + Al2Se3   0 ± 8 kcal/mol
3 LiCl + AlN -> Li3N + AlCl3   159 ± 6 kcal/mol
MgS + BaF2 -> MgF2 + BaS   -12 ± 3 kcal/mol
Ga2Te3 + Gd2S3 -> Ga2S3 + Gd2Te3   34 ± 7 kcal/mol

---

2 BeS + ZrO2 -> 2 BeO + ZrS2   -26 ± 4 kcal/mol
2 BeCl2 + ZrF4 -> 2 BeF2 + ZrCl4   -33 ± 1.8 kcal/mol
3 SrTe + 2 ScCl3 -> 3 SrCl2 + Sc2Te3   -31 ± 10 kcal/mol